# Relaxed crystal structures (calculated, machine-learned potential, ±0.03 eV per atom)

Tl2MgP4O16
Space group P-1 (No. 2), 23 atoms in the conventional cell
Cell: a = 7.245 Å, b = 7.355 Å, c = 7.619 Å, α = 116.17 °, β = 103.98 °, γ = 93.38 °
Mg ×1 at 0.5000 0.5000 0.0000
Tl ×2 at 0.8358 0.0612 0.2116
P ×2 at 0.1954 0.5128 0.2549
P ×2 at 0.3072 0.8901 0.2304
O ×2 at 0.9893 0.4092 0.2024
O ×2 at 0.2697 0.5400 0.4734
O ×2 at 0.3114 0.4144 0.1140
O ×2 at 0.1825 0.7393 0.2754
O ×2 at 0.4397 0.0582 0.4597
O ×2 at 0.1825 0.0139 0.1645
O ×2 at 0.4333 0.7793 0.1069
O ×2 at 0.7530 0.6479 0.3010
Volume 347.1 Å³ per formula unit, formation energy -35.50 eV per formula unit

---

MgVP2O7
Space group C2 (No. 5), 22 atoms in the conventional cell
Cell: a = 6.465 Å, b = 8.367 Å, c = 4.478 Å, β = 102.04 °
Mg ×2 at 0.5000 0.3377 0.5000
V ×2 at 0.5000 0.7130 0.5000
P ×4 at 0.7205 0.0250 0.9085
O ×4 at 0.8759 0.0234 0.2130
O ×4 at 0.2755 0.1776 0.2750
O ×4 at 0.2639 0.8757 0.2773
O ×2 at 0.5000 0.0184 0.0000
Volume 118.5 Å³ per formula unit, formation energy -29.61 eV per formula unit

---

MgV4P4O20
Space group P1 (No. 1), 29 atoms in the conventional cell
Cell: a = 5.059 Å, b = 7.357 Å, c = 10.149 Å, α = 70.00 °, β = 89.87 °, γ = 69.90 °
Mg ×1 at 0.9707 0.5024 0.2546
V ×1 at 0.0355 0.4604 0.5482
V ×1 at 0.9864 0.9737 0.2574
V ×1 at 0.5307 0.9635 0.7599
V ×1 at 0.0171 0.4607 0.0024
P ×1 at 0.6444 0.2436 0.9353
P ×1 at 0.3895 0.7633 0.5539
P ×1 at 0.3511 0.7535 0.0588
P ×1 at 0.6208 0.2498 0.4429
O ×1 at 0.3507 0.4042 0.9190
O ×1 at 0.2649 0.5970 0.5952
O ×1 at 0.0942 0.2727 0.1575
O ×1 at 0.2948 0.8759 0.1582
O ×1 at 0.2525 0.9230 0.4015
O ×1 at 0.3056 0.9004 0.9048
O ×1 at 0.3187 0.8918 0.6504
O ×1 at 0.1395 0.2493 0.6817
O ×1 at 0.8543 0.3528 0.8933
O ×1 at 0.1402 0.6405 0.0815
O ×1 at 0.7084 0.6775 0.5614
O ×1 at 0.2997 0.3823 0.4082
O ×1 at 0.8000 0.7523 0.8246
O ×1 at 0.6494 0.1172 0.8436
O ×1 at 0.7853 0.3975 0.4252
O ×1 at 0.7366 0.0923 0.0911
O ×1 at 0.7027 0.1475 0.3333
O ×1 at 0.9207 0.7630 0.3166
O ×1 at 0.6566 0.5975 0.0963
O ×1 at 0.6787 0.0943 0.5931
Volume 330.5 Å³ per formula unit, formation energy -72.68 eV per formula unit

---

MgV2P2O10
Space group Cc (No. 9), 60 atoms in the conventional cell
Cell: a = 7.069 Å, b = 11.263 Å, c = 8.684 Å, β = 113.99 °
Mg ×4 at 0.0979 0.3747 0.4542
V ×4 at 0.9037 0.7635 0.2652
V ×4 at 0.6326 0.4834 0.7366
P ×4 at 0.9207 0.6255 0.5842
P ×4 at 0.8389 0.8757 0.9206
O ×4 at 0.1089 0.6380 0.3122
O ×4 at 0.5538 0.6246 0.8430
O ×4 at 0.8905 0.4831 0.9684
O ×4 at 0.4532 0.6135 0.3070
O ×4 at 0.8643 0.0123 0.5310
O ×4 at 0.7105 0.3744 0.6573
O ×4 at 0.6466 0.8612 0.2088
O ×4 at 0.8109 0.6100 0.7032
O ×4 at 0.8384 0.2636 0.9731
O ×4 at 0.9269 0.7659 0.0355
Volume 157.9 Å³ per formula unit, formation energy -39.35 eV per formula unit

---

MgV2P2O10
Space group C2/m (No. 12), 30 atoms in the conventional cell
Cell: a = 8.976 Å, b = 8.765 Å, c = 4.598 Å, β = 94.71 °
Mg ×2 at 0.0000 0.0000 0.0000
V ×4 at 0.2479 0.0000 0.5881
P ×4 at 0.0000 0.2521 0.5000
O ×4 at 0.2907 0.5000 0.7596
O ×8 at 0.9077 0.1465 0.2805
O ×8 at 0.8962 0.3449 0.6719
Volume 180.3 Å³ per formula unit, formation energy -39.73 eV per formula unit

---

MgVPO5
Space group P-1 (No. 2), 16 atoms in the conventional cell
Cell: a = 5.208 Å, b = 5.464 Å, c = 6.964 Å, α = 106.87 °, β = 107.09 °, γ = 97.47 °
Mg ×2 at 0.7524 0.6216 0.7490
V ×1 at 0.5000 0.0000 0.0000
V ×1 at 0.5000 0.0000 0.5000
P ×2 at 0.1727 0.3818 0.7569
O ×2 at 0.3663 0.3460 0.6251
O ×2 at 0.2582 0.2684 0.9361
O ×2 at 0.8258 0.3243 0.1499
O ×2 at 0.1317 0.7313 0.3859
O ×2 at 0.4002 0.0773 0.2465
Volume 88.1 Å³ per formula unit, formation energy -22.14 eV per formula unit

---

MgV4P4O20
Space group P1 (No. 1), 29 atoms in the conventional cell
Cell: a = 5.071 Å, b = 7.304 Å, c = 10.165 Å, α = 108.29 °, β = 92.71 °, γ = 109.51 °
Mg ×1 at 0.7868 0.6756 0.2374
V ×1 at 0.9240 0.4529 0.4880
V ×1 at 0.0091 0.9503 0.7446
V ×1 at 0.4430 0.9653 0.2404
V ×1 at 0.0407 0.4759 0.9668
P ×1 at 0.4319 0.2486 0.0390
P ×1 at 0.5393 0.7491 0.4700
P ×1 at 0.6635 0.7615 0.9604
P ×1 at 0.3223 0.2223 0.5388
O ×1 at 0.7529 0.3935 0.0866
O ×1 at 0.6795 0.5859 0.4109
O ×1 at 0.9405 0.2706 0.8341
O ×1 at 0.7897 0.9266 0.8996
O ×1 at 0.6444 0.8721 0.6230
O ×1 at 0.6993 0.8503 0.1234
O ×1 at 0.6313 0.8793 0.3731
O ×1 at 0.8177 0.2591 0.3437
O ×1 at 0.2854 0.4128 0.0784
O ×1 at 0.8090 0.6023 0.9208
O ×1 at 0.2149 0.6469 0.4324
O ×1 at 0.6435 0.3550 0.5850
O ×1 at 0.1661 0.7490 0.1738
O ×1 at 0.3658 0.1172 0.1304
O ×1 at 0.1829 0.3898 0.5713
O ×1 at 0.3562 0.1266 0.8847
O ×1 at 0.2151 0.0869 0.6221
O ×1 at 0.0386 0.7288 0.6826
O ×1 at 0.3430 0.6419 0.9069
O ×1 at 0.2638 0.1039 0.3818
Volume 332.1 Å³ per formula unit, formation energy -72.81 eV per formula unit

---

MgV4P2O13
Space group P1 (No. 1), 20 atoms in the conventional cell
Cell: a = 5.083 Å, b = 5.170 Å, c = 8.711 Å, α = 80.64 °, β = 85.47 °, γ = 81.92 °
Mg ×1 at 0.4635 0.2705 0.4370
V ×1 at 0.0242 0.2427 0.3019
V ×1 at 0.8842 0.0183 0.6546
V ×1 at 0.4985 0.5821 0.0636
V ×1 at 0.2613 0.3864 0.7211
P ×1 at 0.9613 0.0118 0.0020
P ×1 at 0.5895 0.7632 0.4053
O ×1 at 0.7865 0.9586 0.4333
O ×1 at 0.8467 0.2160 0.1119
O ×1 at 0.5296 0.1141 0.6776
O ×1 at 0.0790 0.2684 0.5297
O ×1 at 0.2854 0.4398 0.2329
O ×1 at 0.9869 0.1754 0.8328
O ×1 at 0.7202 0.5679 0.2963
O ×1 at 0.5098 0.5875 0.5535
O ×1 at 0.4279 0.4657 0.9102
O ×1 at 0.0322 0.7110 0.7058
O ×1 at 0.2404 0.9008 0.0452
O ×1 at 0.3555 0.9472 0.3393
O ×1 at 0.7750 0.8134 0.9953
Volume 223.2 Å³ per formula unit, formation energy -49.96 eV per formula unit

# Relaxed crystal structures (±3 kJ/mol per atom)

### MgVP4O12
Space group C2/c (No. 15), 72 atoms in the conventional cell
Cell: a = 11.728 Å, b = 8.250 Å, c = 10.102 Å, β = 119.15 °
Mg ×4 at 0.5000 0.4506 0.2500; neighbours 6 O at 1.99–2.14 Å
V ×4 at 0.2500 0.2500 0.0000; neighbours 6 O at 2.07–2.13 Å
P ×8 at 0.3035 0.0096 0.3057; neighbours 4 O at 1.46–1.59 Å
P ×8 at 0.4888 0.2394 0.5207; neighbours 4 O at 1.46–1.60 Å
O ×8 at 0.9259 0.3942 0.3565; neighbours 2 P at 1.59 Å
O ×8 at 0.3531 0.1480 0.4315; neighbours 2 P at 1.59 Å
O ×8 at 0.7690 0.5745 0.1561; neighbours 1 P at 1.46 Å, 1 V at 2.07 Å
O ×8 at 0.1996 0.9209 0.3226; neighbours 1 P at 1.50 Å, 1 Mg at 2.10 Å, 1 V at 2.13 Å
O ×8 at 0.5442 0.2637 0.4155; neighbours 1 P at 1.50 Å, 1 V at 2.13 Å, 1 Mg at 2.14 Å
O ×8 at 0.4707 0.3791 0.5975; neighbours 1 P at 1.46 Å, 1 Mg at 1.99 Å
Volume 213.4 Å³ per formula unit, formation energy -4510 kJ/mol

### MgV2P2O10
Space group C2 (No. 5), 30 atoms in the conventional cell
Cell: a = 9.330 Å, b = 6.234 Å, c = 6.284 Å, β = 94.40 °
Mg ×2 at 0.5000 0.7802 0.0000; neighbours 6 O at 2.05–2.12 Å
V ×4 at 0.2027 0.9934 0.7546; neighbours 5 O at 1.60–2.03 Å
P ×4 at 0.2555 0.0059 0.2534; neighbours 4 O at 1.51–1.56 Å
O ×4 at 0.3729 0.9795 0.8056; neighbours 1 V at 1.60 Å, 1 Mg at 2.05 Å
O ×4 at 0.1689 0.9969 0.4472; neighbours 1 P at 1.51 Å, 1 V at 1.93 Å
O ×4 at 0.3506 0.8040 0.2328; neighbours 1 P at 1.55 Å, 1 V at 2.00 Å, 1 Mg at 2.10 Å
O ×4 at 0.3558 0.1979 0.2511; neighbours 1 P at 1.52 Å, 1 V at 1.92 Å
O ×4 at 0.8571 0.0192 0.9422; neighbours 1 P at 1.56 Å, 1 V at 2.03 Å, 1 Mg at 2.12 Å
Volume 182.2 Å³ per formula unit, formation energy -3798 kJ/mol

### MgVP2O7
Space group P-1 (No. 2), 22 atoms in the conventional cell
Cell: a = 6.358 Å, b = 6.445 Å, c = 6.541 Å, α = 82.46 °, β = 64.33 °, γ = 80.77 °
Mg ×2 at 0.7064 0.1465 0.8549; neighbours 5 O at 2.06–2.21 Å
V ×2 at 0.8878 0.3335 0.2298; neighbours 6 O at 2.04–2.35 Å
P ×2 at 0.7666 0.8422 0.2459; neighbours 4 O at 1.51–1.57 Å
P ×2 at 0.3612 0.3780 0.3054; neighbours 4 O at 1.49–1.61 Å
O ×2 at 0.4058 0.2385 0.5097; neighbours 2 P at 1.57–1.61 Å
O ×2 at 0.9233 0.9931 0.2563; neighbours 1 P at 1.53 Å, 1 V at 2.16 Å, 1 Mg at 2.21 Å
O ×2 at 0.7278 0.3978 0.6174; neighbours 1 P at 1.53 Å, 1 Mg at 2.07 Å, 1 V at 2.35 Å
O ×2 at 0.3903 0.6410 0.8828; neighbours 1 P at 1.52 Å, 1 Mg at 2.15 Å, 1 V at 2.17 Å
O ×2 at 0.3974 0.0626 0.8626; neighbours 1 P at 1.51 Å, 2 Mg at 2.06–2.10 Å
O ×2 at 0.0725 0.3482 0.8685; neighbours 1 P at 1.51 Å, 2 V at 2.09–2.13 Å
O ×2 at 0.8054 0.7319 0.7343; neighbours 1 P at 1.49 Å, 1 V at 2.04 Å
Volume 118.9 Å³ per formula unit, formation energy -2828 kJ/mol